# Relaxed crystal structures (computed, from a machine-learned potential, ±0.03 eV/atom)

Na2Cr3O9
Space group P2_1 (No. 4), 28 atoms in the conventional cell
Cell: a = 7.752 Å, b = 5.835 Å, c = 8.357 Å, β = 111.34 °
Na ×2 at 0.6623 0.2365 0.5935
Na ×2 at 0.2923 0.2547 0.7500
Cr ×2 at 0.0074 0.5169 0.0047
Cr ×2 at 0.0157 0.7532 0.6736
Cr ×2 at 0.5749 0.7476 0.8126
O ×2 at 0.0648 0.5116 0.7980
O ×2 at 0.9115 0.4785 0.1890
O ×2 at 0.5095 0.5204 0.6928
O ×2 at 0.5034 0.4738 0.3052
O ×2 at 0.8218 0.7588 0.9053
O ×2 at 0.8485 0.2406 0.8975
O ×2 at 0.7976 0.7714 0.5582
O ×2 at 0.1306 0.7475 0.5488
O ×2 at 0.4946 0.7385 0.9639
Volume 176.0 Å³ per formula unit, formation energy -1.873 eV/atom

Na2CrO4
Space group Cmcm (No. 63), 28 atoms in the conventional cell
Cell: a = 5.832 Å, b = 9.172 Å, c = 7.091 Å
Na ×4 at 0.0000 0.3149 0.2500
Na ×4 at 0.0000 0.0000 0.0000
Cr ×4 at 0.0000 0.6458 0.2500
O ×8 at 0.0000 0.2502 0.5622
O ×8 at 0.7311 0.0400 0.2500
Volume 94.8 Å³ per formula unit, formation energy -1.990 eV/atom

NaCr4O8
Space group I4/m (No. 87), 26 atoms in the conventional cell
Cell: a = 9.617 Å, c = 2.915 Å
Na ×2 at 0.0000 0.0000 0.5000
Cr ×8 at 0.1494 0.3315 0.5000
O ×8 at 0.1512 0.1957 0.0000
O ×8 at 0.1620 0.4579 0.0000
Volume 134.8 Å³ per formula unit, formation energy -2.094 eV/atom

* * *

# Relaxed crystal structure (±0.03 eV per atom)

NaCr2O4
Space group C2/c (No. 15), 28 atoms in the conventional cell
Cell: a = 8.401 Å, b = 8.326 Å, c = 5.948 Å, β = 133.28 °
Na ×4 at 0.5000 0.6231 0.2500; neighbours 4 O at 2.12 Å
Cr ×4 at 0.5000 0.0000 0.5000; neighbours 6 O at 1.89–1.98 Å
Cr ×4 at 0.7500 0.2500 0.5000; neighbours 6 O at 1.99 Å
O ×8 at 0.5073 0.2259 0.0443; neighbours 3 Cr at 1.89–2.00 Å, 1 Na at 2.12 Å
O ×8 at 0.7948 0.4883 0.5447; neighbours 3 Cr at 1.92–2.00 Å, 1 Na at 2.12 Å
Volume 75.7 Å³ per formula unit, formation energy -14.71 eV per formula unit